TaNi3 polymorphs (computed, ±3 kJ/mol)

a) P-6m2, 51.3 Å³ per formula unit, energy above the lowest 189.7 kJ/mol
   Ta: 6 Ni at 2.65 Å, 6 Ta at 2.69 Å
   Ni: 12 Ni at 2.48–2.69 Å
   Ni: 9 Ni at 2.48–2.69 Å, 3 Ta at 2.65 Å
b) P2_1/m, 48.5 Å³ per formula unit, energy above the lowest 0.6 kJ/mol
   Ta: 13 Ni at 2.55–3.66 Å, 5 Ta at 3.57–4.17 Å
   Ta: 13 Ni at 2.55–3.66 Å, 5 Ta at 3.60–4.17 Å
   Ni: 8 Ni at 2.54–2.60 Å, 4 Ta at 2.58–2.63 Å
   Ni: 8 Ni at 2.53–2.67 Å, 4 Ta at 2.57–2.60 Å
   Ni: 4 Ta at 2.55–2.59 Å, 8 Ni at 2.56–2.60 Å
   Ni: 8 Ni at 2.53–2.67 Å, 6 Ta at 2.55–3.66 Å
c) I4/mmm, 48.5 Å³ per formula unit, energy above the lowest 0.0 kJ/mol
   Ta: 12 Ni at 2.56–2.59 Å, 4 Ta at 3.61 Å
   Ni: 4 Ta at 2.56 Å, 8 Ni at 2.59 Å
   Ni: 8 Ni at 2.56–2.59 Å, 4 Ta at 2.59 Å
d) Pmmn, 48.5 Å³ per formula unit, energy above the lowest 1.1 kJ/mol
   Ta: 12 Ni at 2.55–2.62 Å, 6 Ta at 3.57–4.22 Å
   Ni: 8 Ni at 2.51–2.68 Å, 4 Ta at 2.55–2.58 Å
   Ni: 8 Ni at 2.51–2.68 Å, 4 Ta at 2.56–2.62 Å